## Relaxed crystal structures (calculated, ±0.03 eV per atom)

### Mn2O3F
Space group Amm2 (No. 38), 48 atoms in the conventional cell
Cell: a = 11.799 Å, b = 6.187 Å, c = 6.457 Å
Mn ×4; neighbours 4 O at 1.90 Å, 2 F at 2.07–2.11 Å
Mn ×4; neighbours 4 O at 1.89–1.94 Å, 2 F at 1.99–2.08 Å
Mn ×2; neighbours 5 O at 1.85–1.90 Å, 1 F at 1.97 Å
Mn ×2; neighbours 5 O at 1.85–1.90 Å, 1 F at 1.93 Å
Mn ×4; neighbours 5 O at 1.83–1.92 Å, 1 F at 1.99 Å
O ×4; neighbours 3 Mn at 1.83–1.94 Å
O ×2; neighbours 3 Mn at 1.85–1.89 Å
O ×8; neighbours 3 Mn at 1.89–1.91 Å
O ×8; neighbours 3 Mn at 1.90–1.92 Å
O ×2; neighbours 3 Mn at 1.85–1.91 Å
F ×2; neighbours 3 Mn at 1.93–2.07 Å
F ×4; neighbours 3 Mn at 1.99–2.11 Å
F ×2; neighbours 3 Mn at 1.97–2.08 Å
Volume 58.9 Å³ per formula unit, formation energy −12.33 eV per formula unit

---

### MnOF
Space group P1 (No. 1), 24 atoms in the conventional cell
Cell: a = 5.568 Å, b = 6.767 Å, c = 6.774 Å, α = 96.47 °, β = 91.07 °, γ = 91.57 °
Mn ×1; neighbours 3 O at 1.86–1.96 Å, 3 F at 1.96–2.16 Å
Mn ×1; neighbours 3 O at 1.78–1.86 Å, 3 F at 1.94–1.98 Å, 1 Mn at 2.81 Å
Mn ×1; neighbours 3 O at 2.00–2.04 Å, 3 F at 2.13–2.45 Å
Mn ×1; neighbours 3 O at 1.88–1.95 Å, 3 F at 1.95–2.12 Å
Mn ×1; neighbours 3 O at 1.88–1.99 Å, 3 F at 1.99–2.16 Å
Mn ×1; neighbours 2 O at 1.88–1.92 Å, 4 F at 1.95–2.10 Å
Mn ×1; neighbours 3 O at 1.87–1.98 Å, 3 F at 2.02–2.12 Å
Mn ×1; neighbours 4 O at 1.86–2.00 Å, 2 F at 2.13–2.16 Å, 1 Mn at 2.81 Å
O ×1; neighbours 3 Mn at 1.86–2.04 Å
O ×1; neighbours 3 Mn at 1.86–1.96 Å
O ×1; neighbours 3 Mn at 1.88–1.98 Å
O ×1; neighbours 3 Mn at 1.81–2.00 Å
O ×1; neighbours 3 Mn at 1.88–1.95 Å
O ×1; neighbours 3 Mn at 1.88–1.98 Å
O ×1; neighbours 3 Mn at 1.78–2.00 Å
O ×1; neighbours 3 Mn at 1.86–2.03 Å
F ×1; neighbours 3 Mn at 1.98–2.16 Å
F ×1; neighbours 3 Mn at 1.94–2.12 Å
F ×1; neighbours 3 Mn at 1.95–2.14 Å
F ×1; neighbours 3 Mn at 1.95–2.13 Å
F ×1; neighbours 3 Mn at 1.97–2.45 Å
F ×1; neighbours 3 Mn at 1.96–2.12 Å
F ×1; neighbours 3 Mn at 1.96–2.16 Å
F ×1; neighbours 3 Mn at 1.99–2.14 Å
Volume 31.7 Å³ per formula unit, formation energy −6.95 eV per formula unit

---

### Mn3OF5
Space group Cm (No. 8), 36 atoms in the conventional cell
Cell: a = 9.096 Å, b = 6.873 Å, c = 7.430 Å, β = 109.32 °
Mn ×2; neighbours 1 O at 1.79 Å, 5 F at 1.96–2.06 Å
Mn ×2; neighbours 1 O at 2.05 Å, 5 F at 2.12–2.18 Å
Mn ×2; neighbours 5 F at 2.06–2.39 Å, 1 O at 2.11 Å
Mn ×2; neighbours 1 O at 2.01 Å, 5 F at 2.13–2.15 Å
Mn ×2; neighbours 6 F at 2.04–2.12 Å
Mn ×2; neighbours 2 O at 1.80–1.97 Å, 4 F at 1.96–2.14 Å
O ×2; neighbours 3 Mn at 1.80–2.05 Å
O ×2; neighbours 3 Mn at 1.79–2.11 Å
F ×4; neighbours 3 Mn at 2.03–2.12 Å
F ×4; neighbours 3 Mn at 2.07–2.13 Å
F ×2; neighbours 3 Mn at 2.00–2.14 Å
F ×2; neighbours 3 Mn at 1.96–2.39 Å
F ×2; neighbours 3 Mn at 1.96–2.18 Å
F ×2; neighbours 3 Mn at 2.06–2.16 Å
F ×4; neighbours 3 Mn at 2.06–2.15 Å
Volume 109.6 Å³ per formula unit, formation energy −24.54 eV per formula unit

---

### Mn6O5F7
Space group P1 (No. 1), 18 atoms in the conventional cell
Cell: a = 5.598 Å, b = 5.676 Å, c = 6.970 Å, α = 74.37 °, β = 74.04 °, γ = 76.11 °
Mn ×1; neighbours 3 O at 1.85–1.94 Å, 3 F at 1.99–2.18 Å
Mn ×1; neighbours 4 O at 1.88–2.18 Å, 2 F at 1.96–2.21 Å
Mn ×1; neighbours 3 O at 1.87–1.92 Å, 3 F at 1.97–2.26 Å
Mn ×1; neighbours 2 O at 1.82–1.93 Å, 4 F at 1.98–2.08 Å
Mn ×1; neighbours 1 O at 1.79 Å, 5 F at 1.95–2.01 Å
Mn ×1; neighbours 4 F at 2.10–2.16 Å, 2 O at 2.11–2.14 Å
O ×1; neighbours 3 Mn at 1.88–1.94 Å
O ×1; neighbours 3 Mn at 1.82–2.14 Å
O ×1; neighbours 3 Mn at 1.85–2.11 Å
O ×1; neighbours 3 Mn at 1.88–1.94 Å
O ×1; neighbours 3 Mn at 1.79–2.18 Å
F ×1; neighbours 3 Mn at 1.96–2.21 Å
F ×1; neighbours 3 Mn at 1.95–2.26 Å
F ×1; neighbours 3 Mn at 1.97–2.11 Å
F ×1; neighbours 3 Mn at 1.96–2.10 Å
F ×1; neighbours 3 Mn at 2.01–2.18 Å
F ×1; neighbours 3 Mn at 1.98–2.14 Å
F ×1; neighbours 3 Mn at 1.99–2.16 Å
Volume 201.7 Å³ per formula unit, formation energy −43.51 eV per formula unit

---

### Mn2O3F
Space group C2 (No. 5), 48 atoms in the conventional cell
Cell: a = 8.533 Å, b = 6.459 Å, c = 8.562 Å, β = 92.59 °
Mn ×4; neighbours 4 O at 1.90 Å, 2 F at 2.08–2.11 Å
Mn ×4; neighbours 4 O at 1.89–1.92 Å, 2 F at 2.01–2.08 Å
Mn ×4; neighbours 5 O at 1.83–1.91 Å, 1 F at 1.98 Å
Mn ×2; neighbours 5 O at 1.84–1.90 Å, 1 F at 2.00 Å
Mn ×2; neighbours 5 O at 1.84–1.91 Å, 1 F at 1.93 Å
O ×4; neighbours 3 Mn at 1.83–1.92 Å
O ×4; neighbours 3 Mn at 1.89–1.91 Å
O ×4; neighbours 3 Mn at 1.89–1.91 Å
O ×4; neighbours 3 Mn at 1.89–1.91 Å
O ×4; neighbours 3 Mn at 1.89–1.91 Å
O ×2; neighbours 3 Mn at 1.84–1.89 Å
O ×2; neighbours 3 Mn at 1.84–1.90 Å
F ×4; neighbours 3 Mn at 1.98–2.11 Å
F ×2; neighbours 3 Mn at 2.00–2.08 Å
F ×2; neighbours 3 Mn at 1.93–2.08 Å
Volume 58.9 Å³ per formula unit, formation energy −12.35 eV per formula unit

---

### Mn6O7F5
Space group P1 (No. 1), 36 atoms in the conventional cell
Cell: a = 4.515 Å, b = 5.532 Å, c = 14.927 Å, α = 89.53 °, β = 88.35 °, γ = 88.68 °
Mn ×1; neighbours 4 O at 1.86–2.15 Å, 2 F at 2.03–2.27 Å
Mn ×1; neighbours 3 O at 1.90–1.99 Å, 3 F at 2.01–2.10 Å
Mn ×1; neighbours 3 O at 1.88–1.95 Å, 3 F at 1.94–2.12 Å
Mn ×1; neighbours 3 O at 2.05–2.15 Å, 3 F at 2.08–2.23 Å
Mn ×1; neighbours 3 O at 2.03 Å, 3 F at 2.12–2.21 Å
Mn ×1; neighbours 3 O at 1.79–2.07 Å, 3 F at 1.92–2.11 Å
Mn ×1; neighbours 4 O at 1.83–1.89 Å, 2 F at 1.94–1.97 Å, 1 Mn at 2.79 Å
Mn ×1; neighbours 4 O at 1.80–1.89 Å, 2 F at 1.98–2.06 Å
Mn ×1; neighbours 3 O at 1.87–1.97 Å, 3 F at 1.95–2.09 Å
Mn ×1; neighbours 4 O at 1.91–1.97 Å, 2 F at 2.09–2.12 Å
Mn ×1; neighbours 4 O at 1.82–1.96 Å, 2 F at 1.92–1.99 Å, 1 Mn at 2.79 Å
Mn ×1; neighbours 4 O at 1.82–1.88 Å, 2 F at 1.98 Å
O ×1; neighbours 3 Mn at 1.86–1.99 Å
O ×1; neighbours 3 Mn at 1.80–2.07 Å
O ×1; neighbours 3 Mn at 1.90–1.95 Å
O ×1; neighbours 3 Mn at 1.86–2.03 Å
O ×1; neighbours 3 Mn at 1.79–2.15 Å
O ×1; neighbours 3 Mn at 1.82–2.15 Å
O ×1; neighbours 3 Mn at 1.82–2.04 Å
O ×1; neighbours 3 Mn at 1.82–2.06 Å
O ×1; neighbours 3 Mn at 1.81–1.94 Å
O ×1; neighbours 3 Mn at 1.87–1.97 Å
O ×1; neighbours 3 Mn at 1.91–1.97 Å
O ×1; neighbours 3 Mn at 1.87–1.98 Å
O ×1; neighbours 3 Mn at 1.82–2.03 Å
O ×1; neighbours 3 Mn at 1.86–2.05 Å
F ×1; neighbours 3 Mn at 1.94–2.18 Å
F ×1; neighbours 3 Mn at 1.95–2.12 Å
F ×1; neighbours 3 Mn at 1.92–2.09 Å
F ×1; neighbours 3 Mn at 1.99–2.11 Å
F ×1; neighbours 3 Mn at 1.94–2.10 Å
F ×1; neighbours 3 Mn at 1.97–2.21 Å
F ×1; neighbours 3 Mn at 1.99–2.27 Å
F ×1; neighbours 3 Mn at 1.92–2.12 Å
F ×1; neighbours 3 Mn at 1.98–2.11 Å
F ×1; neighbours 3 Mn at 1.98–2.23 Å
Volume 186.3 Å³ per formula unit, formation energy −39.84 eV per formula unit